# Crystal structures (calculated, ±0.05 eV per atom)

### Ba3ZnIr2O9
Space group P6_3/mmc (No. 194), 30 atoms in the conventional cell
Cell: a = 5.749 Å, c = 14.244 Å
Ba ×4 at 0.6667 0.3333 0.4143; neighbours 12 O at 2.88–2.95 Å
Ba ×2 at 0.0000 0.0000 0.7500; neighbours 12 O at 2.88–2.92 Å
Zn ×2 at 0.0000 0.0000 0.5000; neighbours 6 O at 2.08 Å
Ir ×4 at 0.6667 0.3333 0.8430; neighbours 6 O at 1.92–2.02 Å, 1 Ir at 2.65 Å
O ×6 at 0.4869 0.9737 0.2500; neighbours 2 Ir at 2.02 Å, 4 Ba at 2.88–2.95 Å
O ×12 at 0.8286 0.1714 0.5834; neighbours 1 Ir at 1.92 Å, 1 Zn at 2.08 Å, 4 Ba at 2.88–2.92 Å
Volume 203.9 Å³ per formula unit, formation energy -29.22 eV per formula unit
Same arrangement of atoms: NaBa3Ru2O9, LiBa3Os2O9, Ba3FeRu2O9, Ba3ErMn2O9

### HfTa2N3
Space group P-62m (No. 189), 6 atoms in the conventional cell
Cell: a = 5.238 Å, c = 2.932 Å
Hf ×1 at 0.0000 0.0000 0.5000; neighbours 3 N at 2.11 Å
Ta ×2 at 0.6667 0.3333 0.0000; neighbours 6 N at 2.17 Å
N ×3 at 0.5973 0.5973 0.5000; neighbours 1 Hf at 2.11 Å, 4 Ta at 2.17 Å
Volume 69.7 Å³ per formula unit, formation energy -7.93 eV per formula unit
Same arrangement of atoms: ZrTa2N3

### La3Nd11Si9O39
Space group P6_3 (No. 173), 124 atoms in the conventional cell
Cell: a = 9.537 Å, c = 21.135 Å
La ×2 at 0.3333 0.6667 0.3435; neighbours 9 O at 2.34–2.97 Å
La ×2 at 0.6667 0.3333 0.6694; neighbours 9 O at 2.44–2.74 Å
La ×2 at 0.3333 0.6667 0.9994; neighbours 9 O at 2.45–2.74 Å
Nd ×6 at 0.2335 0.9887 0.4184; neighbours 7 O at 2.28–2.54 Å
Nd ×6 at 0.7694 0.0104 0.5820; neighbours 8 O at 2.26–3.07 Å
Nd ×2 at 0.3333 0.6667 0.6561; neighbours 9 O at 2.40–2.72 Å
Nd ×2 at 0.6667 0.3333 0.3298; neighbours 9 O at 2.39–2.72 Å
Nd ×6 at 0.2313 0.9896 0.7498; neighbours 8 O at 2.26–3.28 Å
Si ×6 at 0.3719 0.9724 0.2501; neighbours 4 O at 1.62–1.63 Å
Si ×6 at 0.3696 0.9720 0.5837; neighbours 4 O at 1.61–1.64 Å
Si ×6 at 0.6349 0.0323 0.4144; neighbours 4 O at 1.59–1.64 Å
O ×6 at 0.1605 0.7006 0.4123; neighbours 1 Si at 1.59 Å, 1 La at 2.34 Å, 1 Nd at 2.48 Å
O ×6 at 0.8307 0.3140 0.5848; neighbours 1 Si at 1.64 Å, 2 La at 2.44 Å, 1 Nd at 2.65 Å
O ×6 at 0.8936 0.6473 0.3527; neighbours 1 Si at 1.64 Å, 3 Nd at 2.39–2.72 Å
O ×6 at 0.0967 0.3515 0.6470; neighbours 1 Si at 1.64 Å, 3 Nd at 2.37–2.72 Å
O ×6 at 0.6759 0.5095 0.2473; neighbours 1 Si at 1.62 Å, 3 Nd at 2.39–2.74 Å
O ×6 at 0.8986 0.6482 0.4769; neighbours 1 Si at 1.63 Å, 2 Nd at 2.43–2.49 Å, 1 La at 2.74 Å
O ×6 at 0.0674 0.3072 0.5269; neighbours 1 Si at 1.63 Å, 3 Nd at 2.36–3.07 Å
O ×6 at 0.2481 0.9177 0.3098; neighbours 1 Si at 1.62 Å, 3 Nd at 2.42–3.28 Å, 1 La at 2.97 Å
O ×6 at 0.7460 0.0971 0.6883; neighbours 1 Si at 1.63 Å, 2 Nd at 2.44–2.54 Å, 1 La at 2.74 Å
O ×2 at 0.0000 0.0000 0.2489; neighbours 3 Nd at 2.26 Å
O ×6 at 0.1235 0.5965 0.2546; neighbours 1 Si at 1.63 Å, 1 Nd at 2.45 Å, 2 La at 2.52–2.58 Å
O ×6 at 0.4084 0.5197 0.5848; neighbours 1 Si at 1.61 Å, 2 Nd at 2.40 Å
O ×6 at 0.5945 0.4732 0.4136; neighbours 1 Si at 1.63 Å, 2 Nd at 2.43–2.51 Å, 1 La at 2.54 Å
O ×2 at 0.0000 0.0000 0.4179; neighbours 3 Nd at 2.28 Å
O ×2 at 0.0000 0.0000 0.5938; neighbours 3 Nd at 2.26 Å
Volume 832.3 Å³ per formula unit, formation energy -226.26 eV per formula unit

### CaDy3
Space group I4/mmm (No. 139), 8 atoms in the conventional cell
Cell: a = 5.084 Å, c = 10.137 Å
Ca ×2 at 0.0000 0.0000 0.0000; neighbours 12 Dy at 3.59 Å
Dy ×4 at 0.0000 0.5000 0.2500; neighbours 8 Dy at 3.59 Å, 4 Ca at 3.59 Å
Dy ×2 at 0.0000 0.0000 0.5000; neighbours 8 Dy at 3.59 Å, 4 Ca at 3.59 Å
Volume 131.0 Å³ per formula unit, formation energy 0.67 eV per formula unit
Same arrangement of atoms: Ag3Au, Pd3Zn, YbPu3, LiYb3

### KDyMo2O8
Space group Pbcn (No. 60), 48 atoms in the conventional cell
Cell: a = 5.066 Å, b = 18.034 Å, c = 7.933 Å
K ×4 at 0.5000 0.7289 0.2500; neighbours 8 O at 2.67–3.34 Å
Dy ×4 at 0.5000 0.4942 0.2500; neighbours 8 O at 2.28–2.49 Å
Mo ×8 at 0.5208 0.1020 0.0163; neighbours 6 O at 1.72–2.71 Å
O ×8 at 0.6105 0.1898 0.4774; neighbours 1 Mo at 1.72 Å, 2 K at 2.67–2.76 Å
O ×8 at 0.7705 0.3984 0.3384; neighbours 1 Mo at 1.76 Å, 1 Dy at 2.31 Å, 1 K at 3.34 Å
O ×8 at 0.7508 0.4660 0.0047; neighbours 2 Mo at 1.85–2.71 Å, 2 Dy at 2.38–2.49 Å
O ×8 at 0.7416 0.0947 0.1917; neighbours 2 Mo at 1.79–2.67 Å, 1 Dy at 2.28 Å, 1 K at 2.79 Å
Volume 181.2 Å³ per formula unit, formation energy -30.73 eV per formula unit

### Mn2RuGe
Space group F-43m (No. 216), 16 atoms in the conventional cell
Cell: a = 5.900 Å
Mn ×4 at 0.0000 0.5000 0.5000; neighbours 4 Mn at 2.55 Å, 4 Ru at 2.55 Å, 6 Ge at 2.95 Å
Mn ×4 at 0.7500 0.7500 0.7500; neighbours 4 Ge at 2.55 Å, 4 Mn at 2.55 Å, 6 Ru at 2.95 Å
Ge ×4 at 0.0000 0.0000 0.5000; neighbours 4 Ru at 2.55 Å, 10 Mn at 2.55–2.95 Å
Ru ×4 at 0.2500 0.2500 0.2500; neighbours 10 Mn at 2.55–2.95 Å, 4 Ge at 2.55 Å
Volume 51.3 Å³ per formula unit, formation energy -0.89 eV per formula unit
Same arrangement of atoms: ScVTc2, Li2IrIn, Li2PtSn, Na2HgSn